## Crystal structures (calculated, ±6 kJ/mol per atom)

Ca4TeN4
Space group P-1 (No. 2), 18 atoms in the conventional cell
Cell: a = 6.079 Å, b = 6.099 Å, c = 9.391 Å, α = 75.24 °, β = 80.73 °, γ = 71.63 °
Ca ×2 at 0.4359 0.2334 0.8055
Ca ×2 at 0.7830 0.2583 0.0196
Ca ×2 at 0.5246 0.2731 0.4293
Ca ×2 at 0.0130 0.7533 0.4327
Te ×2 at 0.1704 0.2727 0.2013
N ×2 at 0.2592 0.0291 0.3812
N ×2 at 0.2193 0.0772 0.0504
N ×2 at 0.4257 0.4273 0.1714
N ×2 at 0.2453 0.4466 0.5943
Volume 159.2 Å³ per formula unit, formation energy -490 kJ/mol

AgSi3
Space group Cmcm (No. 63), 16 atoms in the conventional cell
Cell: a = 5.938 Å, b = 11.905 Å, c = 3.966 Å
Si ×8 at 0.2945 0.1942 0.2500
Si ×4 at 0.0000 0.0557 0.2500
Ag ×4 at 0.5000 0.0751 0.7500
Volume 70.1 Å³ per formula unit, formation energy 125 kJ/mol

Li5Mn4O8
Space group P1 (No. 1), 34 atoms in the conventional cell
Cell: a = 5.718 Å, b = 6.187 Å, c = 10.164 Å, α = 80.01 °, β = 73.92 °, γ = 62.61 °
Li ×1 at 0.7525 0.2446 0.2505
Li ×1 at 0.2061 0.8319 0.7540
Li ×1 at 0.5398 0.4181 0.5063
Li ×1 at 0.1911 0.6863 0.9527
Li ×1 at 0.9685 0.0727 0.9907
Li ×1 at 0.3253 0.7912 0.5447
Li ×1 at 0.9752 0.4557 0.0137
Li ×1 at 0.5222 0.0411 0.4880
Li ×1 at 0.5515 0.4367 0.0181
Li ×1 at 0.9553 0.0517 0.4863
Mn ×1 at 0.7465 0.7545 0.7487
Mn ×1 at 0.2518 0.2456 0.2500
Mn ×1 at 0.4981 0.0067 0.9980
Mn ×1 at 0.0028 0.4929 0.4987
Mn ×1 at 0.7514 0.7470 0.2492
Mn ×1 at 0.2455 0.2696 0.7477
Mn ×1 at 0.2515 0.7468 0.2495
Mn ×1 at 0.7442 0.2586 0.7495
O ×1 at 0.8875 0.8664 0.3605
O ×1 at 0.3962 0.3707 0.8812
O ×1 at 0.6155 0.6251 0.1396
O ×1 at 0.1101 0.1141 0.6264
O ×1 at 0.1197 0.6190 0.1405
O ×1 at 0.6375 0.1253 0.6300
O ×1 at 0.3840 0.8728 0.3593
O ×1 at 0.8597 0.3779 0.8703
O ×1 at 0.8981 0.3682 0.3714
O ×1 at 0.3597 0.8997 0.8850
O ×1 at 0.3612 0.3641 0.3747
O ×1 at 0.8628 0.8843 0.8891
O ×1 at 0.1428 0.1273 0.1251
O ×1 at 0.6438 0.6091 0.6100
O ×1 at 0.6063 0.1213 0.1289
O ×1 at 0.1357 0.6030 0.6118
Volume 153.2 Å³ per formula unit, formation energy -3467 kJ/mol

Pb2ScNbO6
Space group Fm-3m (No. 225), 40 atoms in the conventional cell
Cell: a = 8.085 Å
Sc ×4 at 0.5000 0.0000 0.0000
Nb ×4 at 0.0000 0.0000 0.0000
Pb ×8 at 0.2500 0.7500 0.2500
O ×24 at 0.0000 0.0000 0.7559
Volume 132.1 Å³ per formula unit, formation energy -2368 kJ/mol
Same arrangement of atoms: Na2CeFeO6, SmEu2TaO6, Sr2FeSbO6, Rb2CuYBr6

Ac2TlSn
Space group Fm-3m (No. 225), 16 atoms in the conventional cell
Cell: a = 8.096 Å
Ac ×8 at 0.2500 0.2500 0.2500
Tl ×4 at 0.5000 0.0000 0.0000
Sn ×4 at 0.0000 0.0000 0.0000
Volume 132.7 Å³ per formula unit, formation energy -231 kJ/mol
Same arrangement of atoms: MgCe2Cd, LiSr2Ir, Y2AgCd, Dy2ZnIn

Xe
Space group Im-3m (No. 229), 2 atoms in the conventional cell
Cell: a = 4.913 Å
Xe ×2 at 0.0000 0.0000 0.0000
Volume 59.3 Å³ per formula unit, formation energy 1 kJ/mol
Same arrangement of atoms: He, P, Ge

## Solid-state reactions, energies at 0 K

CaTe + La2Te3 ⟶ CaLa2Te4   9 ± 20 kJ/mol
3 AlBr3 + LaBr3 ⟶ LaAl3Br12   -12 ± 11 kJ/mol
3 Ga2O3 + 5 SrO ⟶ Sr5Ga6O14   -278 ± 40 kJ/mol
2 CsCl + HgCl2 ⟶ Cs2HgCl4   -30 ± 5 kJ/mol

3 CaTe + 2 YCl3 -> 3 CaCl2 + Y2Te3   -0.85 ± 0.4 eV
2 LiF + MgBr2 -> 2 LiBr + MgF2   -0.67 ± 0.05 eV
Li2S + MgF2 -> 2 LiF + MgS   -0.02 ± 0.14 eV
2 RbI + Cs2S -> Rb2S + 2 CsI   -0.20 ± 0.16 eV

3 CaTe + 2 ScCl3 = 3 CaCl2 + Sc2Te3   -23 ± 10 kcal/mol
3 MgS + Y2O3 = 3 MgO + Y2S3   -12 ± 6 kcal/mol
4 KCl + HfI4 = 4 KI + HfCl4   -18 ± 2 kcal/mol
BeF2 + MgBr2 = BeBr2 + MgF2   16 ± 1 kcal/mol
2 NaCl + Cs2S = Na2S + 2 CsCl   -17 ± 4 kcal/mol
2 AgBr + SrTe = Ag2Te + SrBr2   -39 ± 4 kcal/mol
3 Cs2O + 2 LaI3 = 6 CsI + La2O3   -363 ± 7 kcal/mol
K2Te + Cs2Se = K2Se + Cs2Te   -2 ± 4 kcal/mol

## Ca4TeN4 polymorphs (±7 meV/atom)

A) Pnma, 164.5 Å³ per formula unit, energy above the lowest 0 meV/atom; a = 11.334 Å, b = 3.727 Å, c = 15.574 Å
   Ca: 4 to 6 N at 2.17–2.72 Å, 1 to 3 Te at 3.18–3.41 Å
   Te: 8 Ca at 3.18–3.41 Å
   N: 1 N at 1.30–1.37 Å, 5 Ca at 2.17–2.72 Å

B) P-1, 159.2 Å³ per formula unit, energy above the lowest 182 meV/atom; a = 6.079 Å, b = 6.099 Å, c = 9.391 Å, α = 75.2 °, β = 80.7 °, γ = 71.6 °
   Ca: 4 to 5 N at 2.29–2.75 Å
   Te: 3 N at 1.97–2.01 Å
   N: 0 to 1 Te at 1.97–2.01 Å, 4 to 5 Ca at 2.29–2.75 Å

## Solid-state reactions, energies at 0 K

2 CaTe + ZrCl4 -> 2 CaCl2 + ZrTe2   -43 ± 6 kcal/mol
3 BeSe + La2S3 -> 3 BeS + La2Se3   -17 ± 8 kcal/mol
6 CsBr + Gd2S3 -> 3 Cs2S + 2 GdBr3   203 ± 9 kcal/mol